Polymorphs of Na3PrV2O8 (calculated, ±2 kcal/mol)

a) C2/c, 190.2 Å³ per formula unit, relative energy 0.6 kcal/mol; a = 29.221 Å, b = 5.550 Å, c = 14.074 Å, β = 91.0 °
   Na: 6 to 7 O at 2.25–3.02 Å
   Pr: 8 O at 2.33–2.85 Å
   V: 4 O at 1.69–1.73 Å
   O: 1 V at 1.69–1.73 Å, 1 to 4 Na at 2.25–3.02 Å, 0 to 2 Pr at 2.33–2.85 Å
b) Pca2_1, 189.9 Å³ per formula unit, relative energy 0.0 kcal/mol; a = 13.990 Å, b = 5.569 Å, c = 19.501 Å
   Na: 5 to 6 O at 2.27–3.00 Å
   Pr: 8 O at 2.35–3.13 Å
   V: 4 O at 1.69–1.74 Å
   O: 1 V at 1.69–1.74 Å, 1 to 4 Na at 2.27–3.00 Å, 0 to 2 Pr at 2.35–3.13 Å
c) P-3m1, 214.0 Å³ per formula unit, relative energy 36.2 kcal/mol; a = 5.943 Å, c = 6.995 Å
   Na: 6 to 10 O at 2.15–3.03 Å
   Pr: 6 O at 2.31 Å
   V: 4 O at 1.64–1.74 Å
   O: 1 V at 1.64–1.74 Å, 1 to 4 Na at 2.15–3.03 Å, 0 to 1 Pr at 2.31 Å

---

Polymorphs of Na3Pt (±7 meV/atom)

A) P6_3/mmc, 88.4 Å³ per formula unit, relative energy 18 meV/atom
   Na: 8 Na at 2.92–3.44 Å, 4 Pt at 3.03–3.19 Å
   Pt: 12 Na at 3.03–3.19 Å

B) Fm-3m, 85.0 Å³ per formula unit, relative energy 0 meV/atom
   Na: 10 Na at 3.02–3.49 Å, 4 Pt at 3.02 Å
   Na: 8 Na at 3.02 Å, 6 Pt at 3.49 Å
   Pt: 14 Na at 3.02–3.49 Å

---

Polymorphs of Na3Pt12O16 (±5 kcal/mol)

A) Fm-3, 358.7 Å³ per formula unit, relative energy 0.0 kcal/mol; a = 11.279 Å
   Na: 8 O at 2.37–2.45 Å
   Pt: 4 O at 1.99–2.00 Å
   O: 3 Pt at 1.99–2.00 Å, 1 to 2 Na at 2.37–2.45 Å
B) Pmmm, 358.8 Å³ per formula unit, relative energy 2.7 kcal/mol; a = 5.640 Å, b = 5.641 Å, c = 45.108 Å
   Na: 8 O at 2.38–2.45 Å
   O: 3 Pt at 1.98–2.01 Å, 1 to 2 Na at 2.38–2.45 Å
   Pt: 4 O at 1.98–2.01 Å